Crystal structures (computed, machine-learned potential, ±0.03 eV per atom)

### Bi6Cl7
Space group Pnnm (No. 58), 104 atoms in the conventional cell
Cell: a = 14.938 Å, b = 22.725 Å, c = 8.705 Å
Bi ×4 at 0.8096 0.8591 0.0000; neighbours 7 Cl at 2.59–3.05 Å
Bi ×4 at 0.5490 0.9111 0.5000; neighbours 6 Cl at 2.58–2.91 Å
Bi ×8 at 0.1562 0.2994 0.6865; neighbours 1 Cl at 3.26 Å
Bi ×4 at 0.5982 0.4147 0.0000; neighbours 8 Cl at 2.67–3.09 Å
Bi ×4 at 0.5596 0.1017 0.0000
Bi ×4 at 0.3954 0.4314 0.5000; neighbours 4 Cl at 3.26–3.30 Å
Bi ×8 at 0.2170 0.4492 0.3098; neighbours 3 Cl at 3.17–3.35 Å
Bi ×8 at 0.6515 0.6546 0.7673; neighbours 3 Cl at 3.29–3.36 Å
Bi ×4 at 0.1720 0.7574 0.0000; neighbours 4 Cl at 3.26 Å
Cl ×8 at 0.0812 0.0553 0.1943; neighbours 4 Bi at 2.76–3.30 Å
Cl ×8 at 0.7892 0.8394 0.3083; neighbours 4 Bi at 2.74–3.27 Å
Cl ×4 at 0.7763 0.4674 0.0000; neighbours 4 Bi at 2.91–3.30 Å
Cl ×4 at 0.8358 0.4369 0.5000; neighbours 3 Bi at 2.80–3.17 Å
Cl ×8 at 0.5596 0.8336 0.2837; neighbours 2 Bi at 2.58–3.26 Å
Cl ×4 at 0.3773 0.8879 0.5000; neighbours 3 Bi at 2.62–3.35 Å
Cl ×4 at 0.0000 0.5000 0.7820; neighbours 2 Bi at 2.87 Å
Cl ×4 at 0.0528 0.2121 0.0000; neighbours 1 Bi at 2.61 Å
Cl ×4 at 0.7912 0.2662 0.5000; neighbours 3 Bi at 2.59–3.36 Å
Cl ×4 at 0.0139 0.1888 0.5000; neighbours 3 Bi at 2.67–3.29 Å
Cl ×4 at 0.0799 0.9497 0.5000; neighbours 4 Bi at 2.78–3.30 Å
Volume 369.4 Å³ per formula unit, formation energy -9.32 eV per formula unit

### NaOs2O6
Space group Fd-3m (No. 227), 72 atoms in the conventional cell, origin choice 2
Cell: a = 10.049 Å
Na ×8 at 0.8750 0.8750 0.3750
Os ×16 at 0.2500 0.0000 0.2500; neighbours 6 O at 1.90 Å
O ×48 at 0.1826 0.8750 0.3750; neighbours 2 Os at 1.90 Å
Volume 126.8 Å³ per formula unit, formation energy -9.47 eV per formula unit

---

Lowest-energy products of mixtures of solids, 0 K

BiCl3 + AlCl3: no products of lower energy found

2 VF5 + 5 Ca -> 2 V + 5 CaF2
Formation energies (eV): VF5 -15.633; Ca 0.000; V 0.000; CaF2 -12.776.
ΔE = 2×(0.000) + 5×(-12.776) − 2×(-15.633) − 5×(0.000) ≈ -32.61 ± 0.3 eV

PdI2 + Eu -> Pd + EuI2
Formation energies (eV): PdI2 -0.80; Eu 0.00; Pd 0.00; EuI2 -5.78.
ΔE = 1×(0.00) + 1×(-5.78) − 1×(-0.80) − 1×(0.00) = -4.98 ± 0.08 eV

CdO + ReO2: no products of lower energy found

BBr3 + GaBr3: no products of lower energy found

HoI3 + Ti: no products of lower energy found

ReSe2 + Nd2Se3: no products of lower energy found

LiI + Lu: no products of lower energy found

---

BiCl3 + 3 Cs -> Bi + 3 CsCl   -9.78 ± 0.14 eV
2 AsF5 + 5 Fe -> 2 As + 5 FeF2   -10.56 ± 0.3 eV
3 CO2 + 4 Pr -> 3 C + 2 Pr2O3   -23.99 ± 0.3 eV
CeBr3 + TmBr3: no products of lower energy found
AcCl3 + PmCl3: no products of lower energy found
3 OsCl4 + 4 Sc -> 3 Os + 4 ScCl3   -31.94 ± 0.4 eV

---

Bond lengths by coordination number

bond        neighbours  average length, median (Å)  average length, middle 80% (Å)  crystals  example
Bi(III)–Cl  6           2.67                        2.66–2.70                       19        Cs2KBiCl6

---

Polymorphs of K6BiH3Cl8F4 (±3 kcal/mol)

a) P6_3/mmc, 503.9 Å³ per formula unit, relative energy 0.0 kcal/mol; a = 9.025 Å, c = 14.287 Å
   K: 6 Cl at 3.03–3.26 Å, 0 to 2 F at 2.66 Å
   Bi: 6 Cl at 2.70 Å
   H: 1 F at 0.98 Å
   Cl: 0 to 1 Bi at 2.70 Å, 4 to 6 K at 3.03–3.26 Å
   F: 0 to 1 H at 0.98 Å, 0 to 2 K at 2.66 Å
b) P6_3mc, 503.8 Å³ per formula unit, relative energy 0.0 kcal/mol; a = 9.027 Å, c = 14.277 Å
   K: 6 Cl at 3.02–3.26 Å, 0 to 2 F at 2.66 Å
   Bi: 6 Cl at 2.70 Å
   H: 1 F at 0.98 Å
   Cl: 0 to 1 Bi at 2.70 Å, 4 to 6 K at 3.02–3.26 Å
   F: 0 to 1 H at 0.98 Å, 0 to 2 K at 2.66 Å

---

Bond lengths by coordination number

| bond | neighbours | average length, median (Å) | average length, middle 80% (Å) | crystals | example |
| --- | --- | --- | --- | --- | --- |
| Bi–Cl | 1 | 3.33 | 2.76–3.37 | 6 | Al2Bi7RuBr2Cl8 |
| Bi–Cl | 2 | 3.30 | 3.21–3.37 | 6 | Bi10Nb3Cl18 |
| Bi–Cl | 3 | 3.28 | 2.43–3.34 | 8 | Bi8AuAsCl9 |
| Bi–Cl | 6 | 2.69 | 2.67–2.73 | 45 | Bi2N3Cl9 |

---

Polymorphs of Bi2N3Cl9 (±9 kJ/mol)

A) P6_3mc, 400.6 Å³ per formula unit, relative energy 21.3 kJ/mol; a = 7.158 Å, c = 18.055 Å
   Bi: 6 Cl at 2.39–2.90 Å
   Cl: 1 to 2 Bi at 2.39–2.90 Å

B) Pc, 402.2 Å³ per formula unit, relative energy 0.0 kJ/mol; a = 7.026 Å, b = 12.378 Å, c = 18.531 Å, β = 93.4 °
   Bi: 3 to 6 Cl at 2.36–3.36 Å
   Cl: 1 to 2 Bi at 2.36–3.36 Å

---

Lowest-energy products of mixtures of solids, 0 K

BiCl3 + GeCl4: no products of lower energy found
TlI + TmI3: no products of lower energy found
GeBr4 + 2 Cd ⟶ Ge + 2 CdBr2   −63 ± 3 kcal/mol
BaBr2 + SmBr3: no products of lower energy found

---

BiCl3 + SnCl2: no products of lower energy found
2 NdBr3 + 3 Sr → 2 Nd + 3 SrBr2   -447 ± 20 kJ/mol
Cs2Se + Y → 2 Cs + YSe   -19 ± 15 kJ/mol
CaI2 + Tm: no products of lower energy found
Y2Te3 + Os: no products of lower energy found
Dy2Se3 + Tm2Se3: no products of lower energy found

---

2 BiCl3 + 3 Zn -> 2 Bi + 3 ZnCl2   -116 ± 5 kcal/mol
LuI3 + ScI3: no products of lower energy found
HoI3 + 3 K -> Ho + 3 KI   -97 ± 3 kcal/mol
RuS2 + CuS: no products of lower energy found
BaTe + SnTe: no products of lower energy found
TiI4 + BaI2: no products of lower energy found